Relaxed crystal structures (calculated, machine-learned potential, ±5 kJ/mol per atom)

### Li4Co2MnO7
Space group Cm (No. 8), 56 atoms in the conventional cell
Cell: a = 32.682 Å, b = 2.822 Å, c = 5.023 Å, β = 93.22 °
Li ×2 at 0.4987 0.0000 0.4874; neighbours 6 O at 1.95–2.20 Å
Li ×2 at 0.0709 0.0000 0.3653; neighbours 6 O at 2.03–2.21 Å
Li ×2 at 0.1409 0.5000 0.2198; neighbours 6 O at 2.06–2.18 Å
Li ×2 at 0.2113 0.0000 0.0749; neighbours 6 O at 2.06–2.13 Å
Li ×2 at 0.2856 0.5000 0.9524; neighbours 6 O at 1.98–2.18 Å
Li ×2 at 0.4266 0.5000 0.6301; neighbours 6 O at 2.01–2.32 Å
Li ×2 at 0.3619 0.0000 0.7578; neighbours 5 O at 1.88–2.21 Å
Li ×2 at 0.4314 0.0000 0.1386; neighbours 6 O at 2.01–2.13 Å
Mn ×2 at 0.0002 0.0000 0.9978; neighbours 6 O at 1.77–2.02 Å
Mn ×2 at 0.2841 0.0000 0.4475; neighbours 6 O at 1.83–1.96 Å
Co ×2 at 0.0729 0.5000 0.8556; neighbours 6 O at 1.90–1.93 Å
Co ×2 at 0.1426 0.0000 0.7180; neighbours 6 O at 1.91–1.93 Å
Co ×2 at 0.2123 0.5000 0.5809; neighbours 6 O at 1.90–1.94 Å
Co ×2 at 0.3637 0.5000 0.2436; neighbours 6 O at 1.75–2.54 Å
O ×2 at 0.4708 0.0000 0.8277; neighbours 2 Mn at 1.89 Å, 4 Li at 1.98–2.21 Å
O ×2 at 0.0401 0.0000 0.7046; neighbours 2 Co at 1.90 Å, 1 Mn at 2.02 Å, 3 Li at 2.03–2.20 Å
O ×2 at 0.1092 0.5000 0.5686; neighbours 3 Co at 1.91 Å, 3 Li at 2.08–2.11 Å
O ×2 at 0.1790 0.0000 0.4291; neighbours 3 Co at 1.91 Å, 3 Li at 2.12 Å
O ×2 at 0.2491 0.5000 0.2923; neighbours 1 Co at 1.94 Å, 2 Mn at 1.95 Å, 3 Li at 2.13 Å
O ×2 at 0.3904 0.5000 0.9524; neighbours 1 Co at 1.75 Å, 5 Li at 1.93–2.13 Å
O ×2 at 0.3166 0.0000 0.1618; neighbours 1 Mn at 1.83 Å, 2 Li at 2.00 Å, 2 Co at 2.11 Å
O ×2 at 0.0369 0.5000 0.1427; neighbours 1 Co at 1.91 Å, 2 Mn at 1.96 Å, 3 Li at 2.08–2.19 Å
O ×2 at 0.1070 0.0000 0.0068; neighbours 3 Co at 1.91–1.93 Å, 3 Li at 2.06–2.21 Å
O ×2 at 0.1766 0.5000 0.8670; neighbours 3 Co at 1.90–1.92 Å, 3 Li at 2.06–2.18 Å
O ×2 at 0.2457 0.0000 0.7335; neighbours 2 Co at 1.92 Å, 1 Mn at 1.96 Å, 3 Li at 2.10–2.18 Å
O ×2 at 0.3136 0.5000 0.6129; neighbours 2 Mn at 1.88 Å, 3 Li at 1.98–2.21 Å, 1 Co at 2.54 Å
O ×2 at 0.4707 0.5000 0.2826; neighbours 1 Mn at 1.77 Å, 5 Li at 1.95–2.32 Å
O ×2 at 0.3915 0.0000 0.4482; neighbours 4 Li at 1.88–2.08 Å, 2 Co at 1.94 Å
Volume 115.6 Å³ per formula unit, formation energy -2558 kJ/mol

---

### NaCuP2O7
Space group Cc (No. 9), 44 atoms in the conventional cell
Cell: a = 15.650 Å, b = 5.061 Å, c = 8.070 Å, β = 115.91 °
Na ×4 at 0.2457 0.6366 0.2933; neighbours 6 O at 2.26–2.62 Å
Cu ×4 at 0.0072 0.5121 0.0191; neighbours 4 O at 1.80–1.82 Å
P ×4 at 0.1044 0.1301 0.3498; neighbours 4 O at 1.46–1.62 Å
P ×4 at 0.4088 0.6387 0.1749; neighbours 4 O at 1.47–1.62 Å
O ×4 at 0.1015 0.3329 0.2035; neighbours 1 P at 1.55 Å, 1 Cu at 1.82 Å, 1 Na at 2.56 Å
O ×4 at 0.4136 0.8069 0.0203; neighbours 1 P at 1.54 Å, 1 Cu at 1.80 Å
O ×4 at 0.1860 0.9529 0.4109; neighbours 1 P at 1.46 Å, 1 Na at 2.26 Å
O ×4 at 0.0056 0.9671 0.2560; neighbours 2 P at 1.62 Å
O ×4 at 0.3234 0.4717 0.1040; neighbours 1 P at 1.47 Å, 2 Na at 2.32–2.48 Å
O ×4 at 0.1003 0.2778 0.5146; neighbours 1 P at 1.55 Å, 1 Cu at 1.82 Å, 1 Na at 2.44 Å
O ×4 at 0.4129 0.8048 0.3384; neighbours 1 P at 1.54 Å, 1 Cu at 1.81 Å, 1 Na at 2.62 Å
Volume 143.7 Å³ per formula unit, formation energy -2137 kJ/mol

---

### Ce2Mo6H36TeO42
Space group P-1 (No. 2), 87 atoms in the conventional cell
Cell: a = 9.350 Å, b = 10.131 Å, c = 10.644 Å, α = 101.87 °, β = 107.86 °, γ = 106.55 °
Ce ×2 at 0.0243 0.2585 0.7451; neighbours 9 O at 2.47–2.62 Å
Te ×1 at 0.5000 0.5000 0.5000; neighbours 6 O at 1.90–1.94 Å
Mo ×2 at 0.3804 0.6063 0.7464; neighbours 6 O at 1.70–2.30 Å
Mo ×2 at 0.4550 0.3092 0.7055; neighbours 6 O at 1.70–2.29 Å
Mo ×2 at 0.5790 0.2023 0.4603; neighbours 6 O at 1.71–2.30 Å
H ×2 at 0.0038 0.5648 0.8106; neighbours 1 O at 0.98 Å
H ×2 at 0.8220 0.4613 0.7254; neighbours 1 O at 0.98 Å
H ×2 at 0.1322 0.4700 0.0552; neighbours 1 O at 0.97 Å
H ×2 at 0.2783 0.4279 0.0537; neighbours 1 O at 0.98 Å
H ×2 at 0.8584 0.1872 0.9531; neighbours 1 O at 0.98 Å
H ×2 at 0.7240 0.1288 0.8042; neighbours 1 O at 0.97 Å
H ×2 at 0.1534 0.1363 0.9881; neighbours 1 O at 0.98 Å
H ×2 at 0.2178 0.0848 0.8732; neighbours 1 O at 0.98 Å
H ×2 at 0.7949 0.9425 0.5508; neighbours 1 O at 0.98 Å
H ×2 at 0.9629 0.9283 0.5801; neighbours 1 O at 0.97 Å
H ×2 at 0.9196 0.2901 0.4461; neighbours 1 O at 0.98 Å
H ×2 at 0.1080 0.3261 0.4973; neighbours 1 O at 0.98 Å
H ×2 at 0.9852 0.1950 0.1530; neighbours 1 O at 0.98 Å
H ×2 at 0.8061 0.1673 0.1363; neighbours 1 O at 0.97 Å
H ×2 at 0.2540 0.2088 0.2278; neighbours 1 O at 0.98 Å
H ×2 at 0.1365 0.0470 0.1637; neighbours 1 O at 0.97 Å
H ×2 at 0.5920 0.0067 0.1927; neighbours 1 O at 0.97 Å
H ×2 at 0.5614 0.9226 0.0424; neighbours 1 O at 0.97 Å
O ×2 at 0.3322 0.4161 0.5581; neighbours 1 Te at 1.90 Å, 2 Mo at 2.29 Å
O ×2 at 0.5547 0.6758 0.6481; neighbours 1 Te at 1.94 Å, 2 Mo at 2.22 Å
O ×2 at 0.5197 0.5062 0.8177; neighbours 2 Mo at 1.91–1.94 Å
O ×2 at 0.4720 0.7605 0.8864; neighbours 1 Mo at 1.70 Å
O ×2 at 0.2756 0.6771 0.6038; neighbours 2 Mo at 1.93 Å
O ×2 at 0.2094 0.4993 0.7607; neighbours 1 Mo at 1.73 Å, 1 Ce at 2.50 Å
O ×2 at 0.6256 0.4182 0.6173; neighbours 1 Te at 1.93 Å, 2 Mo at 2.23–2.30 Å
O ×2 at 0.4131 0.1663 0.5317; neighbours 2 Mo at 1.91–1.95 Å
O ×2 at 0.2683 0.2318 0.7146; neighbours 1 Mo at 1.74 Å, 1 Ce at 2.48 Å
O ×2 at 0.5915 0.2650 0.8183; neighbours 1 Mo at 1.70 Å
O ×2 at 0.4913 0.0480 0.3196; neighbours 1 Mo at 1.71 Å
O ×2 at 0.7343 0.1810 0.5843; neighbours 1 Mo at 1.74 Å, 1 Ce at 2.51 Å
O ×2 at 0.9253 0.4685 0.7928; neighbours 2 H at 0.98 Å, 1 Ce at 2.57 Å
O ×2 at 0.1658 0.4087 0.9970; neighbours 2 H at 0.97 Å, 1 Ce at 2.50 Å
O ×2 at 0.8375 0.1481 0.8538; neighbours 2 H at 0.97–0.98 Å, 1 Ce at 2.51 Å
O ×2 at 0.1396 0.1245 0.8910; neighbours 2 H at 0.98 Å, 1 Ce at 2.47 Å
O ×2 at 0.9117 0.9965 0.5988; neighbours 2 H at 0.97 Å, 1 Ce at 2.51 Å
O ×2 at 0.0065 0.2617 0.4953; neighbours 2 H at 0.98 Å, 1 Ce at 2.62 Å
O ×2 at 0.8997 0.2346 0.1304; neighbours 2 H at 0.97 Å
O ×2 at 0.1501 0.1424 0.1537; neighbours 2 H at 0.97 Å
O ×2 at 0.6435 0.9988 0.1267; neighbours 2 H at 0.97 Å
Volume 871.1 Å³ per formula unit, formation energy -12909 kJ/mol

* * *

Relaxed crystal structures (±0.7 kcal/mol per atom)

### Li5ReO6
Space group P3_112 (No. 151), 36 atoms in the conventional cell
Cell: a = 4.999 Å, c = 14.021 Å
Li ×3 at 0.7769 0.2231 0.3333
Li ×3 at 0.1244 0.8756 0.8333
Li ×3 at 0.4433 0.8866 0.1667
Li ×3 at 0.7651 0.2349 0.8333
Li ×3 at 0.1122 0.5561 0.0000
Re ×3 at 0.1097 0.8903 0.3333
O ×6 at 0.4178 0.5295 0.5891
O ×6 at 0.4181 0.1935 0.2552
O ×6 at 0.8053 0.9187 0.7430
Volume 101.1 Å³ per formula unit, formation energy −587 kcal/mol

### CaMo4O8
Space group I4/m (No. 87), 26 atoms in the conventional cell
Cell: a = 9.778 Å, c = 2.881 Å
Ca ×2 at 0.0000 0.0000 0.0000
Mo ×8 at 0.3371 0.8136 0.5000
O ×8 at 0.1665 0.5426 0.5000
O ×8 at 0.3759 0.6639 0.0000
Volume 137.7 Å³ per formula unit, formation energy −660 kcal/mol